Crystal structures (computed, ±1.2 kcal/mol per atom)

### Sr4MgLa2Ru2O12
Space group I4/mmm (No. 139), 42 atoms in the conventional cell
Cell: a = 3.848 Å, c = 37.918 Å
Sr ×4 at 0.5000 0.5000 0.7155
Sr ×4 at 0.0000 0.0000 0.8816
La ×4 at 0.0000 0.0000 0.5456
Mg ×2 at 0.0000 0.0000 0.0000
Ru ×4 at 0.0000 0.0000 0.6663
O ×4 at 0.0000 0.5000 0.5000
O ×8 at 0.5000 0.0000 0.6667
O ×4 at 0.0000 0.0000 0.6114
O ×4 at 0.5000 0.5000 0.7795
O ×4 at 0.0000 0.0000 0.9432
Volume 280.7 Å³ per formula unit, formation energy -1315 kcal/mol

---

### NaLi2Bi
Space group Fm-3m (No. 225), 16 atoms in the conventional cell
Cell: a = 6.894 Å
Na ×4 at 0.5000 0.5000 0.5000
Li ×8 at 0.2500 0.7500 0.7500
Bi ×4 at 0.0000 0.0000 0.0000
Volume 81.9 Å³ per formula unit, formation energy -55 kcal/mol

---

### CrFeCoSi
Space group F-43m (No. 216), 16 atoms in the conventional cell
Cell: a = 5.622 Å
Cr ×4 at 0.7500 0.7500 0.2500
Fe ×4 at 0.5000 0.5000 0.0000
Co ×4 at 0.0000 0.5000 0.0000
Si ×4 at 0.2500 0.2500 0.7500
Volume 44.4 Å³ per formula unit, formation energy -19 kcal/mol

---

### Ca2SnS4
Space group Fd-3m (No. 227), 56 atoms in the conventional cell, origin choice 2
Cell: a = 11.140 Å
Ca ×16 at 0.2500 0.5000 0.2500
Sn ×8 at 0.3750 0.8750 0.3750
S ×32 at 0.4994 0.7506 0.4994
Volume 172.8 Å³ per formula unit, formation energy -248 kcal/mol

---

### LiV2OF5
Space group P3_1 (No. 144), 27 atoms in the conventional cell
Cell: a = 5.115 Å, c = 13.274 Å
Li ×3 at 0.9951 0.0240 0.6711
V ×3 at 0.3329 0.6854 0.4962
V ×3 at 0.6483 0.3153 0.4963
O ×3 at 0.9996 0.3489 0.7584
F ×3 at 0.0045 0.6487 0.2448
F ×3 at 0.9953 0.6451 0.5771
F ×3 at 0.0002 0.6630 0.9137
F ×3 at 0.0063 0.3517 0.0877
F ×3 at 0.9937 0.3441 0.4215
Volume 100.2 Å³ per formula unit, formation energy -619 kcal/mol

---

### Mn3CrO8
Space group R-3m (No. 166), 36 atoms in the conventional cell
Cell: a = 5.677 Å, c = 13.948 Å
Mn ×9 at 0.1667 0.3333 0.3333
Cr ×3 at 0.0000 0.0000 0.5000
O ×6 at 0.3333 0.6667 0.4028
O ×18 at 0.1486 0.2971 0.5883
Volume 129.8 Å³ per formula unit, formation energy -487 kcal/mol